## Mixtures of solids and their lowest-energy products at 0 K (computed, machine-learned potential)

ScF3 + 4 Al → AlF3 + ScAl3   -10 ± 4 kcal/mol
Al2S3 + HfS2: no products of lower energy found
MoCl6 + 2 Pm → Mo + 2 PmCl3   -339 ± 4 kcal/mol

* * *

ScF3 + TiF4: no products of lower energy found
AuCl3 + BaCl2: no products of lower energy found
GaF3 + Tl: no products of lower energy found
BaSe + PdSe2: no products of lower energy found
USe3 + 2 Er -> 2 ErSe + USe   -136 ± 5 kcal/mol
12 ReF7 + 21 Mn -> 5 Re + 21 MnF2 + 7 ReF6   -2401 ± 18 kcal/mol
6 HfTe2 + 8 Tm -> 3 Hf2Te + Tm2Te3 + 6 TmTe   -346 ± 20 kcal/mol
LuBr3 + Pb: no products of lower energy found

* * *

## Crystal structures of Li7Sc9FeSi20O60 (±15 kcal/mol)

a) P1, 1080.4 Å³ per formula unit, relative energy 7.1 kcal/mol; a = 8.870 Å, b = 11.011 Å, c = 12.596 Å, α = 105.0 °, β = 90.1 °, γ = 113.7 °
   Li: 4 to 5 O at 2.00–2.34 Å
   Sc: 6 O at 1.93–2.28 Å
   Fe: 6 O at 1.79–1.97 Å
   Si: 4 O at 1.57–1.69 Å
   O: 1 to 2 Si at 1.57–1.69 Å, 0 to 1 Li at 2.00–2.34 Å, 0 to 2 Sc at 1.93–2.28 Å, 0 to 1 Fe at 1.79–1.97 Å

b) P1, 1079.3 Å³ per formula unit, relative energy 0.0 kcal/mol; a = 8.892 Å, b = 11.006 Å, c = 12.588 Å, α = 105.3 °, β = 90.0 °, γ = 113.8 °
   Li: 4 O at 2.00–2.16 Å
   Sc: 6 O at 1.94–2.35 Å
   Fe: 6 O at 1.76–2.04 Å
   Si: 4 O at 1.58–1.69 Å
   O: 1 to 2 Si at 1.58–1.69 Å, 0 to 2 Sc at 1.94–2.35 Å, 0 to 1 Li at 2.00–2.16 Å, 0 to 1 Fe at 1.76–2.04 Å